Relaxed crystal structure (computed, ±0.7 kcal/mol per atom)

### Pr3PtI3
Space group I4_132 (No. 214), 56 atoms in the conventional cell
Cell: a = 12.324 Å
Pr ×24 at 0.6250 0.3930 0.6430; neighbours 4 I at 3.25–3.33 Å
Pt ×8 at 0.3750 0.8750 0.6250
I ×24 at 0.6134 0.6366 0.1250; neighbours 4 Pr at 3.25–3.33 Å
Volume 234.0 Å³ per formula unit, formation energy -220 kcal/mol

Relaxed crystal structures (±0.05 eV per atom)

Mg14LaSi
Space group Amm2 (No. 38), 32 atoms in the conventional cell
Cell: a = 10.303 Å, b = 6.210 Å, c = 11.621 Å
La ×2 at 0.5000 0.5000 0.6841
Mg ×2 at 0.0000 0.5000 0.6685
Mg ×2 at 0.0000 0.0000 0.6730
Mg ×4 at 0.5000 0.7587 0.4372
Mg ×4 at 0.0000 0.7433 0.4180
Mg ×8 at 0.2437 0.7504 0.5781
Mg ×4 at 0.2383 0.0000 0.3359
Mg ×4 at 0.2800 0.5000 0.3164
Si ×2 at 0.5000 0.0000 0.6463
Volume 371.7 Å³ per formula unit, formation energy -0.18 eV per formula unit

La2Ti3O9
Space group C2/m (No. 12), 56 atoms in the conventional cell
Cell: a = 16.346 Å, b = 5.438 Å, c = 9.483 Å, β = 125.03 °
La ×2 at 0.5000 0.5000 0.5000
La ×4 at 0.1687 0.5000 0.5026
La ×2 at 0.5000 0.0000 0.0000
Ti ×4 at 0.4181 0.5000 0.7551
Ti ×4 at 0.7478 0.0000 0.2325
Ti ×4 at 0.5905 0.0000 0.7597
O ×2 at 0.5000 0.5000 0.0000
O ×4 at 0.8293 0.0000 0.4998
O ×4 at 0.6545 0.0000 0.9973
O ×8 at 0.4916 0.2418 0.7332
O ×8 at 0.6667 0.2398 0.2590
O ×2 at 0.0000 0.5000 0.5000
O ×8 at 0.8411 0.7511 0.2741
Volume 172.5 Å³ per formula unit, formation energy -49.53 eV per formula unit

SrMn2N2
Space group Fddd (No. 70), 40 atoms in the conventional cell, origin choice 2
Cell: a = 6.849 Å, b = 8.914 Å, c = 9.293 Å
Sr ×8 at 0.6250 0.6250 0.6250
Mn ×16 at 0.1250 0.1250 0.9902
N ×16 at 0.6250 0.9239 0.6250
Volume 70.9 Å³ per formula unit, formation energy -2.34 eV per formula unit

Pr3TaO7
Space group Cmcm (No. 63), 44 atoms in the conventional cell
Cell: a = 10.938 Å, b = 7.424 Å, c = 7.658 Å
Pr ×4 at 0.5000 0.0000 0.0000
Pr ×8 at 0.2725 0.2965 0.2500
Ta ×4 at 0.5000 0.5000 0.0000
O ×4 at 0.5000 0.4304 0.2500
O ×8 at 0.8700 0.5244 0.2500
O ×16 at 0.6262 0.6885 0.0347
Volume 155.5 Å³ per formula unit, formation energy -40.33 eV per formula unit

YTa7O19
Space group P-6c2 (No. 188), 54 atoms in the conventional cell
Cell: a = 6.180 Å, c = 19.853 Å
Y ×2 at 0.3333 0.6667 0.5000
Ta ×12 at 0.3622 0.3625 0.6557
Ta ×2 at 0.6667 0.3333 0.0000
O ×12 at 0.9998 0.7504 0.1534
O ×6 at 0.0469 0.6237 0.7500
O ×4 at 0.3333 0.6667 0.6300
O ×12 at 0.4278 0.3833 0.5557
O ×4 at 0.6667 0.3333 0.8327
Volume 328.3 Å³ per formula unit, formation energy -86.17 eV per formula unit
Same arrangement of atoms: LuTa7O19, InTa7O19, GdTa7O19, LaTa7O19

ScSb
Space group Cmmm (No. 65), 4 atoms in the conventional cell
Cell: a = 4.271 Å, b = 5.601 Å, c = 3.896 Å
Sc ×2 at 0.5000 0.0000 0.0000
Sb ×2 at 0.5000 0.5000 0.5000
Volume 46.6 Å³ per formula unit, formation energy -1.57 eV per formula unit